# Lowest-energy products of mixtures of solids, 0 K (computed)

CCl3 + ScCl3: no products of lower energy found

MgI2 + AsI3: no products of lower energy found

Tb2Se3 + Mg -> MgSe + 2 TbSe
Formation energies (kcal/mol): Tb2Se3 −250; Mg 0; MgSe −70; TbSe −95.
ΔE = 1×(−70) + 2×(−95) − 1×(−250) − 1×(0) = −10 ± 5 kcal/mol

Gd2Se3 + CdSe: no products of lower energy found

24 AuF3 + 8 GeF2 -> 3 Au + 7 Au3F8 + 8 GeF4
Formation energies (kcal/mol): AuF3 −88.5; GeF2 −149.7; Au 0.0; Au3F8 −238.0; GeF4 −295.5.
ΔE = 3×(0.0) + 7×(−238.0) + 8×(−295.5) − 24×(−88.5) − 8×(−149.7) ≈ −708 ± 18 kcal/mol

3 PaCl5 + 5 Dy -> 3 Pa + 5 DyCl3
Formation energies (kcal/mol): PaCl5 −284; Dy 0; Pa 0; DyCl3 −242.
ΔE = 3×(0) + 5×(−242) − 3×(−284) − 5×(0) = −358 ± 10 kcal/mol

7 USe3 + 6 Rh -> 3 Rh2Se3 + U7Se12
Formation energies (kcal/mol): USe3 −115.30; Rh 0.00; Rh2Se3 −58.33; U7Se12 −722.70.
ΔE = 3×(−58.33) + 1×(−722.70) − 7×(−115.30) − 6×(0.00) ≈ −91 ± 30 kcal/mol

ZnO + IrO2: no products of lower energy found

PdTe2 + CdTe: no products of lower energy found

CoCl2 + PbCl2: no products of lower energy found


CCl3 + GdCl3: no products of lower energy found
MgTe + Tl: no products of lower energy found
3 MnTe + 2 Ho = 3 Mn + Ho2Te3   -452 ± 30 kJ/mol
ZrCl4 + Sn: no products of lower energy found


# Crystal structures (±0.7 kcal/mol per atom)

C4SbS2Cl3O2
Space group P2_1/c (No. 14), 48 atoms in the conventional cell
Cell: a = 7.431 Å, b = 15.874 Å, c = 9.382 Å, β = 106.96 °
Sb ×4 at 0.2713 0.7225 0.8968; neighbours 3 Cl at 2.37–2.43 Å
C ×4 at 0.6487 0.8970 0.8347; neighbours 1 C at 1.26 Å, 1 S at 1.61 Å
C ×4 at 0.4995 0.9378 0.8208; neighbours 2 C at 1.26–1.30 Å
C ×4 at 0.8090 0.5136 0.6951; neighbours 1 C at 1.26 Å, 1 S at 1.61 Å
C ×4 at 0.6561 0.4780 0.6888; neighbours 2 C at 1.26–1.30 Å
S ×4 at 0.8035 0.8232 0.8571; neighbours 1 O at 1.48 Å, 1 C at 1.61 Å
S ×4 at 0.0175 0.5429 0.6968; neighbours 1 O at 1.50 Å, 1 C at 1.61 Å
Cl ×4 at 0.0812 0.6678 0.0390; neighbours 1 Sb at 2.37 Å
Cl ×4 at 0.4729 0.7974 0.1092; neighbours 1 Sb at 2.43 Å
Cl ×4 at 0.4670 0.6017 0.9410; neighbours 1 Sb at 2.37 Å
O ×4 at 0.9925 0.8561 0.8627; neighbours 1 S at 1.48 Å
O ×4 at 0.0332 0.6369 0.6978; neighbours 1 S at 1.50 Å
Volume 264.7 Å³ per formula unit, formation energy −12 kcal/mol

CSbCl4O2
Space group P-1 (No. 2), 32 atoms in the conventional cell
Cell: a = 6.693 Å, b = 6.978 Å, c = 15.696 Å, α = 82.12 °, β = 83.90 °, γ = 82.34 °
Sb ×2 at 0.6687 0.7235 0.6270; neighbours 2 O at 2.15 Å, 4 Cl at 2.28–2.32 Å
Sb ×2 at 0.7759 0.7521 0.1156; neighbours 2 O at 2.14 Å, 4 Cl at 2.29–2.32 Å
C ×2 at 0.9086 0.0795 0.9997; neighbours 2 O at 1.25 Å, 1 C at 1.54 Å
C ×2 at 0.4384 0.0548 0.5353; neighbours 2 O at 1.25 Å, 1 C at 1.54 Å
Cl ×2 at 0.8929 0.4504 0.6105; neighbours 1 Sb at 2.29 Å
Cl ×2 at 0.5527 0.1966 0.8256; neighbours 1 Sb at 2.30 Å
Cl ×2 at 0.3133 0.3362 0.0107; neighbours 1 Sb at 2.31 Å
Cl ×2 at 0.9180 0.9298 0.6156; neighbours 1 Sb at 2.32 Å
Cl ×2 at 0.3886 0.2847 0.2265; neighbours 1 Sb at 2.28 Å
Cl ×2 at 0.0950 0.1041 0.7808; neighbours 1 Sb at 2.32 Å
Cl ×2 at 0.1197 0.5610 0.8274; neighbours 1 Sb at 2.29 Å
Cl ×2 at 0.6105 0.4278 0.3883; neighbours 1 Sb at 2.31 Å
O ×2 at 0.2476 0.9593 0.9535; neighbours 1 C at 1.25 Å, 1 Sb at 2.15 Å
O ×2 at 0.5368 0.0125 0.3881; neighbours 1 C at 1.25 Å, 1 Sb at 2.15 Å
O ×2 at 0.0702 0.7640 0.0476; neighbours 1 C at 1.25 Å, 1 Sb at 2.14 Å
O ×2 at 0.3221 0.2031 0.5109; neighbours 1 C at 1.25 Å, 1 Sb at 2.15 Å
Volume 179.2 Å³ per formula unit, formation energy −185 kcal/mol

Pr8C8Cl5
Space group P2_1/c (No. 14), 42 atoms in the conventional cell
Cell: a = 7.562 Å, b = 16.571 Å, c = 6.735 Å, β = 104.56 °
Pr ×4 at 0.3448 0.9316 0.3757; neighbours 5 C at 2.39–2.70 Å, 3 Cl at 2.87–3.14 Å
Pr ×4 at 0.2713 0.0510 0.8839; neighbours 5 C at 2.38–2.89 Å, 3 Cl at 2.98–3.15 Å
Pr ×4 at 0.4216 0.8048 0.8702; neighbours 6 C at 2.57–2.74 Å, 3 Cl at 2.90–3.26 Å
Pr ×4 at 0.8050 0.8273 0.6050; neighbours 4 C at 2.38–2.68 Å, 4 Cl at 2.96–3.71 Å
C ×4 at 0.4750 0.9611 0.7779; neighbours 1 C at 1.35 Å, 5 Pr at 2.38–2.72 Å
C ×4 at 0.5452 0.8404 0.2655; neighbours 1 C at 1.35 Å, 5 Pr at 2.39–2.74 Å
C ×4 at 0.5986 0.9139 0.7193; neighbours 1 C at 1.35 Å, 5 Pr at 2.38–2.70 Å
C ×4 at 0.6570 0.7152 0.7150; neighbours 1 C at 1.35 Å, 5 Pr at 2.38–2.89 Å
Cl ×4 at 0.1449 0.7965 0.4748; neighbours 5 Pr at 2.87–3.71 Å
Cl ×4 at 0.0831 0.9027 0.9769; neighbours 5 Pr at 2.95–3.26 Å
Cl ×2 at 0.0000 0.0000 0.5000; neighbours 6 Pr at 2.99–3.37 Å
Volume 408.4 Å³ per formula unit, formation energy −580 kcal/mol

Pr5C2Cl9
Space group P-1 (No. 2), 32 atoms in the conventional cell
Cell: a = 8.453 Å, b = 8.509 Å, c = 11.665 Å, α = 84.97 °, β = 85.40 °, γ = 61.24 °
Pr ×2 at 0.1273 0.2700 0.2720; neighbours 2 C at 2.41–2.44 Å, 7 Cl at 2.87–3.32 Å
Pr ×2 at 0.7657 0.0787 0.2579; neighbours 2 C at 2.43 Å, 6 Cl at 2.80–3.15 Å
Pr ×2 at 0.7925 0.3186 0.5096; neighbours 1 C at 2.30 Å, 7 Cl at 2.82–3.27 Å
Pr ×2 at 0.6079 0.5986 0.2152; neighbours 2 C at 2.41–2.47 Å, 7 Cl at 2.80–3.36 Å
Pr ×2 at 0.8985 0.2954 0.9906; neighbours 1 C at 2.29 Å, 7 Cl at 2.80–3.47 Å
C ×2 at 0.8575 0.3026 0.1865; neighbours 1 C at 1.47 Å, 4 Pr at 2.29–2.44 Å
C ×2 at 0.8254 0.3138 0.3122; neighbours 1 C at 1.47 Å, 4 Pr at 2.30–2.47 Å
Cl ×2 at 0.1617 0.8674 0.2556; neighbours 5 Pr at 2.94–3.47 Å
Cl ×2 at 0.3909 0.4132 0.2784; neighbours 4 Pr at 2.96–3.27 Å
Cl ×2 at 0.7824 0.6691 0.9687; neighbours 4 Pr at 2.83–3.27 Å
Cl ×2 at 0.9164 0.6652 0.2312; neighbours 4 Pr at 2.94–3.15 Å
Cl ×2 at 0.2235 0.9591 0.9792; neighbours 3 Pr at 2.80–2.86 Å
Cl ×2 at 0.5140 0.0139 0.7721; neighbours 3 Pr at 2.87–2.96 Å
Cl ×2 at 0.1747 0.0528 0.5044; neighbours 4 Pr at 2.89–3.08 Å
Cl ×2 at 0.5426 0.6784 0.4477; neighbours 3 Pr at 2.80–2.83 Å
Cl ×1 at 0.5000 0.5000 0.0000; neighbours 4 Pr at 2.95–3.05 Å
Cl ×1 at 0.0000 0.5000 0.5000; neighbours 4 Pr at 2.83–3.24 Å
Volume 366.0 Å³ per formula unit, formation energy −808 kcal/mol

Pr3CCl5
Space group C2/c (No. 15), 72 atoms in the conventional cell
Cell: a = 13.762 Å, b = 8.543 Å, c = 15.567 Å, β = 97.31 °
Pr ×8 at 0.2165 0.1261 0.2036; neighbours 1 C at 2.29 Å, 6 Cl at 2.85–3.09 Å
Pr ×8 at 0.3734 0.0885 0.5628; neighbours 1 C at 2.28 Å, 6 Cl at 2.78–3.21 Å
Pr ×8 at 0.6412 0.6433 0.9532; neighbours 2 C at 2.39–2.43 Å, 5 Cl at 2.88–3.22 Å
C ×8 at 0.7299 0.8822 0.9294; neighbours 4 Pr at 2.28–2.43 Å
Cl ×8 at 0.4810 0.8610 0.9174; neighbours 3 Pr at 2.78–2.89 Å
Cl ×8 at 0.6302 0.6493 0.7640; neighbours 3 Pr at 2.85–2.93 Å
Cl ×8 at 0.5215 0.6222 0.0990; neighbours 4 Pr at 2.96–3.22 Å
Cl ×8 at 0.3744 0.9097 0.2454; neighbours 3 Pr at 2.84–2.88 Å
Cl ×8 at 0.7600 0.8597 0.5963; neighbours 4 Pr at 2.88–3.09 Å
Volume 226.9 Å³ per formula unit, formation energy −449 kcal/mol

Rb4Zr6CCl18
Space group C2/m (No. 12), 58 atoms in the conventional cell
Cell: a = 10.442 Å, b = 17.115 Å, c = 9.588 Å, β = 115.06 °
Rb ×8 at 0.6041 0.1622 0.8103; neighbours 10 Cl at 3.11–4.08 Å
Zr ×4 at 0.1209 0.0000 0.3492; neighbours 1 C at 2.29 Å, 5 Cl at 2.52–2.56 Å
Zr ×8 at 0.8528 0.0939 0.3476; neighbours 1 C at 2.28 Å, 5 Cl at 2.51–2.60 Å
C ×2 at 0.5000 0.5000 0.5000; neighbours 6 Zr at 2.28 Å
Cl ×8 at 0.7020 0.1052 0.4974; neighbours 2 Zr at 2.55 Å, 2 Rb at 3.45–3.69 Å
Cl ×4 at 0.5000 0.7091 0.5000; neighbours 2 Zr at 2.55 Å, 2 Rb at 3.48 Å
Cl ×4 at 0.3284 0.0000 0.8342; neighbours 2 Zr at 2.53 Å, 2 Rb at 4.07 Å
Cl ×8 at 0.6854 0.2010 0.1707; neighbours 1 Zr at 2.60 Å, 3 Rb at 3.16–3.26 Å
Cl ×4 at 0.2588 0.0000 0.1827; neighbours 1 Zr at 2.56 Å, 2 Rb at 3.11 Å
Cl ×8 at 0.4721 0.6052 0.1693; neighbours 2 Zr at 2.51 Å, 2 Rb at 4.04–4.08 Å
Volume 776.1 Å³ per formula unit, formation energy −1430 kcal/mol

C2S7Cl6
Space group P-1 (No. 2), 30 atoms in the conventional cell
Cell: a = 5.641 Å, b = 10.886 Å, c = 12.405 Å, α = 104.50 °, β = 92.61 °, γ = 96.14 °
C ×2 at 0.9945 0.4642 0.1812; neighbours 3 Cl at 1.77 Å, 1 S at 1.82 Å
C ×2 at 0.5684 0.0436 0.8242; neighbours 3 Cl at 1.77 Å, 1 S at 1.83 Å
S ×2 at 0.7923 0.7712 0.3632; neighbours 2 S at 2.06 Å
S ×2 at 0.1498 0.2308 0.3713; neighbours 2 S at 2.06 Å
S ×2 at 0.6244 0.7065 0.4860; neighbours 2 S at 2.06 Å
S ×2 at 0.9176 0.4901 0.6695; neighbours 1 C at 1.82 Å, 1 S at 2.03 Å
S ×2 at 0.7258 0.9588 0.3872; neighbours 2 S at 2.04–2.07 Å
S ×2 at 0.3872 0.9519 0.3199; neighbours 1 C at 1.83 Å, 1 S at 2.04 Å
S ×2 at 0.9102 0.3637 0.3827; neighbours 2 S at 2.03–2.07 Å
Cl ×2 at 0.0938 0.3176 0.1122; neighbours 1 C at 1.77 Å
Cl ×2 at 0.1400 0.5913 0.1344; neighbours 1 C at 1.77 Å
Cl ×2 at 0.3181 0.5483 0.8463; neighbours 1 C at 1.77 Å
Cl ×2 at 0.5550 0.8207 0.1002; neighbours 1 C at 1.77 Å
Cl ×2 at 0.6126 0.0961 0.1677; neighbours 1 C at 1.77 Å
Cl ×2 at 0.1381 0.9567 0.1194; neighbours 1 C at 1.77 Å
Volume 365.5 Å³ per formula unit, formation energy −39 kcal/mol

Sc5CCl8
Space group C2/m (No. 12), 28 atoms in the conventional cell
Cell: a = 17.651 Å, b = 3.509 Å, c = 11.977 Å, β = 129.99 °
Sc ×4 at 0.3368 0.5000 0.8235; neighbours 1 C at 2.22 Å, 5 Cl at 2.54–2.77 Å
Sc ×4 at 0.4869 0.0000 0.1123; neighbours 2 C at 2.31 Å, 4 Cl at 2.57–2.67 Å
Sc ×2 at 0.5000 0.5000 0.5000; neighbours 6 Cl at 2.53 Å
C ×2 at 0.5000 0.5000 0.0000; neighbours 6 Sc at 2.22–2.31 Å
Cl ×4 at 0.5322 0.5000 0.7395; neighbours 3 Sc at 2.54–2.67 Å
Cl ×4 at 0.3286 0.0000 0.6628; neighbours 3 Sc at 2.54–2.57 Å
Cl ×4 at 0.7033 0.0000 0.0685; neighbours 3 Sc at 2.54–2.57 Å
Cl ×4 at 0.8667 0.5000 0.3987; neighbours 3 Sc at 2.53–2.77 Å
Volume 284.1 Å³ per formula unit, formation energy −680 kcal/mol


# Polymorphs of MnH12C2NCl3O2 (±7 meV/atom)

1) Cmce, 229.3 Å³ per formula unit, relative energy 0 meV/atom; a = 16.686 Å, b = 11.881 Å, c = 9.254 Å
   Mn: 2 O at 2.19 Å, 4 Cl at 2.51–2.61 Å
   H: 0 to 1 C at 1.09 Å, 0 to 1 O at 0.97 Å, 0 to 1 N at 1.03 Å
   C: 3 H at 1.09 Å, 1 N at 1.48 Å
   N: 2 H at 1.03 Å, 2 C at 1.48 Å
   Cl: 1 to 2 Mn at 2.51–2.61 Å
   O: 2 H at 0.97 Å, 1 Mn at 2.19 Å
2) P2_1, 265.1 Å³ per formula unit, relative energy 314 meV/atom; a = 11.101 Å, b = 8.776 Å, c = 12.202 Å, β = 116.9 °
   Mn: 2 O at 1.65 Å, 2 Cl at 2.32–2.38 Å
   H: 0 to 1 H at 0.74 Å, 0 to 1 Cl at 1.35 Å, 0 to 1 N at 1.03 Å, 0 to 1 C at 1.09 Å
   C: 3 H at 1.09 Å, 1 N at 1.48 Å
   N: 2 H at 1.03 Å, 2 C at 1.48 Å
   Cl: 0 to 2 Mn at 2.32–2.38 Å, 0 to 1 H at 1.35 Å
   O: 1 Mn at 1.65 Å
3) C2/c, 229.5 Å³ per formula unit, relative energy 0 meV/atom; a = 16.680 Å, b = 11.890 Å, c = 9.256 Å, β = 90.0 °
   Mn: 2 O at 2.19 Å, 4 Cl at 2.51–2.61 Å
   H: 0 to 1 N at 1.03 Å, 0 to 1 O at 0.97 Å, 0 to 1 C at 1.09 Å
   C: 3 H at 1.09 Å, 1 N at 1.48 Å
   N: 2 H at 1.03 Å, 2 C at 1.48 Å
   Cl: 1 to 2 Mn at 2.51–2.61 Å
   O: 2 H at 0.97 Å, 1 Mn at 2.19 Å